Crystal structures (computed, ±5 kJ/mol per atom)

Pb2Bi2S5
Space group Pnma (No. 62), 72 atoms in the conventional cell
Cell: a = 23.941 Å, b = 4.032 Å, c = 19.241 Å
Bi ×4 at 0.2989 0.7500 0.6017
Bi ×4 at 0.1507 0.7500 0.4872
Bi ×4 at 0.1704 0.2500 0.6980
Bi ×4 at 0.0093 0.2500 0.6005
Pb ×4 at 0.7931 0.2500 0.0988
Pb ×4 at 0.1291 0.2500 0.2997
Pb ×4 at 0.5663 0.7500 0.4638
Pb ×4 at 0.9590 0.2500 0.2151
S ×4 at 0.9149 0.2500 0.3699
S ×4 at 0.4260 0.7500 0.9381
S ×4 at 0.4998 0.2500 0.4136
S ×4 at 0.1230 0.2500 0.8164
S ×4 at 0.8014 0.2500 0.6329
S ×4 at 0.7790 0.7500 0.4668
S ×4 at 0.6436 0.7500 0.3396
S ×4 at 0.2359 0.7500 0.7369
S ×4 at 0.6510 0.2500 0.5194
S ×4 at 0.9619 0.2500 0.7187
Volume 232.2 Å³ per formula unit, formation energy -319 kJ/mol

Hf2ReCu
Space group Fm-3m (No. 225), 16 atoms in the conventional cell
Cell: a = 6.488 Å
Hf ×8 at 0.7500 0.2500 0.2500
Cu ×4 at 0.0000 0.0000 0.0000
Re ×4 at 0.5000 0.5000 0.5000
Volume 68.3 Å³ per formula unit, formation energy -99 kJ/mol

Sm2Sn5
Space group Cmmm (No. 65), 28 atoms in the conventional cell
Cell: a = 4.490 Å, b = 35.025 Å, c = 4.560 Å
Sm ×4 at 0.0000 0.5693 0.0000
Sm ×4 at 0.0000 0.7035 0.0000
Sn ×4 at 0.0000 0.8615 0.0000
Sn ×4 at 0.0000 0.7785 0.5000
Sn ×2 at 0.5000 0.5000 0.0000
Sn ×4 at 0.0000 0.9287 0.5000
Sn ×4 at 0.0000 0.6388 0.5000
Sn ×2 at 0.0000 0.5000 0.5000
Volume 179.3 Å³ per formula unit, formation energy -450 kJ/mol

Crystal structures (±0.03 eV/atom)

MnTe2O5
Space group P4_2/nbc (No. 133), 64 atoms in the conventional cell, origin choice 2
Cell: a = 8.708 Å, c = 12.901 Å
Mn ×4 at 0.2500 0.2500 0.0000
Mn ×4 at 0.2500 0.2500 0.2500
Te ×16 at 0.0394 0.9362 0.6174
O ×8 at 0.0555 0.0555 0.7500
O ×16 at 0.8747 0.5257 0.9521
O ×16 at 0.5998 0.6703 0.8651
Volume 122.3 Å³ per formula unit, formation energy -1.436 eV/atom

MgAl2O4
Space group Cm (No. 8), 196 atoms in the conventional cell
Cell: a = 9.890 Å, b = 5.679 Å, c = 32.703 Å, β = 95.98 °
Mg: neighbours 4 to 6 O at 1.88–2.07 Å
Al: neighbours 4 to 6 O at 1.73–2.05 Å
O: neighbours 2 to 4 Al at 1.73–2.05 Å, 0 to 2 Mg at 1.88–2.07 Å
Volume 65.2 Å³ per formula unit, formation energy -3.397 eV/atom